## Mixtures of solids and their lowest-energy products at 0 K (computed, machine-learned potential)

YCl3 + Cd: no products of lower energy found
6 Pr2Te3 + 9 Zr -> 12 PrTe + 2 Zr2Te + Zr5Te4   -2.85 ± 1.5 eV
PbF4 + MoF6: no products of lower energy found
Re2O7 + 5 CaO -> Ca5Re2O12   -3.98 ± 0.3 eV
Cs2Se + 2 GeSe -> Ge + Cs2GeSe3   -1.63 ± 0.3 eV
3 TlBr3 + 2 Tc -> 2 TcBr3 + 3 TlBr   -2.31 ± 0.3 eV
3 ZrO2 + 2 Tm2O3 -> Tm4Zr3O12   -0.65 ± 0.3 eV
PbSe + SrSe: no products of lower energy found
EuN + Hf -> Eu + HfN   -1.24 ± 0.3 eV
Al2S3 + 2 Ho -> 2 Al + Ho2S3   -5.35 ± 0.2 eV


## Ba2YCl7 polymorphs (±7 meV/atom)

A) P2_1/c, 293.3 Å³ per formula unit, relative energy 95 meV/atom
   Ba: 8 Cl at 2.98–4.02 Å
   Y: 7 Cl at 2.65–2.96 Å
   Cl: 0 to 2 Y at 2.65–2.96 Å, 2 to 3 Ba at 2.98–4.02 Å

B) P2_1, 293.0 Å³ per formula unit, relative energy 46 meV/atom
   Ba: 8 to 10 Cl at 3.00–4.04 Å
   Y: 6 Cl at 2.56–2.65 Å
   Cl: 0 to 1 Y at 2.56–2.65 Å, 2 to 3 Ba at 3.00–4.04 Å

C) C2/c, 257.9 Å³ per formula unit, relative energy 64 meV/atom
   Ba: 9 Cl at 3.04–3.47 Å
   Y: 9 Cl at 2.70–3.25 Å
   Cl: 1 to 2 Y at 2.70–3.25 Å, 2 to 3 Ba at 3.04–3.47 Å

D) P2_1/c, 272.3 Å³ per formula unit, relative energy 0 meV/atom
   Ba: 10 Cl at 3.06–3.98 Å
   Y: 7 Cl at 2.66–2.77 Å
   Cl: 1 Y at 2.66–2.77 Å, 2 to 3 Ba at 3.06–3.98 Å


## BaYCl5 polymorphs

a) C2/c, 174.6 Å³ per formula unit, relative energy 0 meV/atom; a = 5.460 Å, b = 19.002 Å, c = 6.738 Å, β = 92.9 °
   Ba: 10 Cl at 3.15–3.47 Å
   Y: 8 Cl at 2.69–2.90 Å
   Cl: 1 to 2 Y at 2.69–2.90 Å, 1 to 3 Ba at 3.15–3.47 Å
b) P2_1/c, 201.6 Å³ per formula unit, relative energy 58 meV/atom; a = 7.145 Å, b = 23.255 Å, c = 11.629 Å, β = 123.4 °
   Ba: 8 to 10 Cl at 3.08–4.06 Å
   Y: 6 Cl at 2.55–2.70 Å
   Cl: 1 to 2 Y at 2.55–2.70 Å, 1 to 2 Ba at 3.08–4.06 Å
c) C2/c, 227.2 Å³ per formula unit, relative energy 87 meV/atom; a = 11.575 Å, b = 8.206 Å, c = 10.344 Å, β = 112.4 °
   Ba: 7 Cl at 3.02–3.27 Å
   Y: 6 Cl at 2.57–2.66 Å
   Cl: 1 to 2 Y at 2.57–2.66 Å, 1 to 2 Ba at 3.02–3.27 Å


## Mg6YCo polymorphs (±1.2 kcal/mol)

a) Amm2, 175.6 Å³ per formula unit, relative energy 0.7 kcal/mol
   Y: 2 Co at 3.01 Å, 14 Mg at 3.12–4.09 Å
   Mg: 1 Co at 2.89 Å, 8 Mg at 2.94–3.33 Å, 2 Y at 3.32–3.35 Å
   Mg: 7 Mg at 2.89–3.51 Å, 2 Co at 2.96 Å, 2 Y at 3.17 Å
   Mg: 10 Mg at 3.02–3.51 Å, 2 Y at 3.12 Å
   Mg: 8 Mg at 2.97–3.33 Å, 2 Co at 3.08 Å, 4 Y at 4.09 Å
   Co: 8 Mg at 2.89–3.08 Å, 2 Y at 3.01 Å

b) Amm2, 174.4 Å³ per formula unit, relative energy 0.0 kcal/mol
   Y: 2 Co at 2.98 Å, 10 Mg at 3.06–3.52 Å
   Mg: 8 Mg at 2.92–3.49 Å, 2 Co at 3.00 Å, 2 Y at 3.06–3.52 Å
   Mg: 10 Mg at 3.05–3.49 Å, 2 Y at 3.13 Å
   Mg: 8 Mg at 2.92–3.30 Å, 1 Co at 2.98 Å, 2 Y at 3.25 Å
   Mg: 10 Mg at 3.05–3.30 Å, 2 Co at 3.12 Å
   Co: 2 Y at 2.98 Å, 8 Mg at 2.98–3.12 Å


## Mg14YCo polymorphs (±10 kJ/mol)

a) Amm2, 356.0 Å³ per formula unit, energy above the lowest 0.0 kJ/mol; a = 10.185 Å, b = 6.150 Å, c = 11.367 Å
   Y: 2 Co at 3.09 Å, 14 Mg at 3.15–4.04 Å
   Mg: 8 to 12 Mg at 2.92–3.50 Å, 0 to 1 Co at 2.83–3.05 Å, 0 to 2 Y at 3.15–4.04 Å
   Co: 8 Mg at 2.83–3.05 Å, 2 Y at 3.09 Å
b) P-6m2, 357.3 Å³ per formula unit, energy above the lowest 28.8 kJ/mol; a = 6.397 Å, c = 10.082 Å
   Y: 12 Mg at 3.20–3.23 Å
   Mg: 10 to 12 Mg at 3.02–3.34 Å, 0 to 2 Y at 3.20–3.23 Å, 0 to 2 Co at 2.95–3.20 Å
   Co: 12 Mg at 2.95–3.20 Å


## Mg6CoYO8 polymorphs

1) P4/mmm, 163.8 Å³ per formula unit, relative energy 93.7 kJ/mol; a = 4.324 Å, c = 8.762 Å
   Y: 6 O at 2.16–2.18 Å
   Mg: 6 O at 1.98–2.40 Å
   Co: 6 O at 2.16–2.20 Å
   O: 4 to 6 Mg at 1.98–2.40 Å, 0 to 2 Y at 2.16–2.18 Å, 0 to 2 Co at 2.16–2.20 Å
2) P4/mmm, 161.1 Å³ per formula unit, relative energy 0.0 kJ/mol; a = 4.313 Å, c = 8.659 Å
   Y: 6 O at 2.16–2.26 Å
   Mg: 6 O at 2.04–2.25 Å
   Co: 6 O at 2.16–2.29 Å
   O: 2 to 6 Mg at 2.04–2.25 Å, 0 to 2 Y at 2.16–2.26 Å, 0 to 2 Co at 2.16–2.29 Å


## Co2YO4 polymorphs (±7 meV/atom)

a) I4_1/a, 74.2 Å³ per formula unit, energy above the lowest 22 meV/atom; a = 5.565 Å, c = 9.582 Å; origin choice 2
   Y (0.000, 0.750, 0.875): 8 O at 2.35–2.37 Å
   Co (0.000, 0.000, 0.500): 4 O at 1.84–1.90 Å
   O (0.288, 0.604, 0.428): 2 Co at 1.84–1.90 Å, 2 Y at 2.35–2.37 Å

b) C2/c, 73.2 Å³ per formula unit, energy above the lowest 0 meV/atom; a = 6.555 Å, b = 9.534 Å, c = 5.701 Å, β = 124.7 °
   Y (0.500, 0.879, 0.250): 8 O at 2.20–2.57 Å
   Co (0.750, 0.750, 0.000): 6 O at 1.94 Å
   Co (0.000, 0.000, 0.500): 6 O at 1.96–2.26 Å
   O (0.582, 0.731, 0.590): 3 Co at 1.94–2.26 Å, 2 Y at 2.21–2.57 Å
   O (0.733, 0.951, 0.046): 3 Co at 1.95–2.20 Å, 2 Y at 2.20–2.49 Å

c) Imma, 83.1 Å³ per formula unit, energy above the lowest 129 meV/atom; a = 6.052 Å, b = 6.431 Å, c = 8.541 Å
   Y (0.500, 0.000, 0.000): 6 O at 2.21–2.24 Å
   Co (0.000, 0.250, 0.127): 4 O at 1.89 Å
   Co (0.250, 0.750, 0.250): 6 O at 2.07–2.19 Å
   O (0.000, 0.005, 0.762): 3 Co at 1.89–2.19 Å, 1 Y at 2.24 Å
   O (0.750, 0.750, 0.008): 2 Co at 1.90–2.07 Å, 2 Y at 2.21 Å


## Isostructural YCoZ, Z = Si, Ge and Sn, Pnma (No. 62) (±1.2 kcal/mol per atom)

| compound | a (Å) | b (Å) | c (Å) | Z–Co distance (Å) | formation energy (kcal/mol) |
| --- | --- | --- | --- | --- | --- |
| YCoSi | 6.810 | 4.125 | 7.174 | 2.39 | -53 |
| YCoGe | 6.864 | 4.191 | 7.277 | 2.45 | -53 |
| YCoSn | 7.182 | 4.490 | 7.463 | 2.59 | -44 |